Relaxed crystal structures (calculated, machine-learned potential, ±1.2 kcal/mol per atom)

YHg
Space group Pm-3m (No. 221), 2 atoms in the conventional cell
Cell: a = 3.665 Å
Y ×1 at 0.0000 0.0000 0.0000; neighbours 8 Hg at 3.17 Å, 6 Y at 3.66 Å
Hg ×1 at 0.5000 0.5000 0.5000; neighbours 8 Y at 3.17 Å
Volume 49.2 Å³ per formula unit, formation energy -31 kcal/mol
Same arrangement of atoms: NpAs, OsSi, GdAu, NdAs

C4H17NO8P2
Space group P2_1/c (No. 14), 128 atoms in the conventional cell
Cell: a = 8.563 Å, b = 7.783 Å, c = 18.245 Å, β = 112.86 °
P ×4 at 0.2000 0.4236 0.9688; neighbours 3 O at 1.50–1.59 Å, 1 C at 1.83 Å
P ×4 at 0.7601 0.3413 0.1590; neighbours 3 O at 1.49–1.55 Å, 1 C at 1.83 Å
H ×4 at 0.1434 0.5533 0.1552; neighbours 1 C at 1.09 Å
H ×4 at 0.5612 0.8646 0.7175; neighbours 1 C at 1.08 Å
H ×4 at 0.4972 0.9562 0.8904; neighbours 1 C at 1.08 Å
H ×4 at 0.0830 0.9602 0.1745; neighbours 1 O at 0.98 Å
H ×4 at 0.3956 0.7166 0.7092; neighbours 1 C at 1.09 Å
H ×4 at 0.6253 0.4510 0.4834; neighbours 1 C at 1.08 Å
H ×4 at 0.5692 0.7456 0.0975; neighbours 1 N at 1.03 Å
H ×4 at 0.0142 0.0820 0.9141; neighbours 1 O at 0.97 Å
H ×4 at 0.3742 0.8115 0.5807; neighbours 1 N at 1.04 Å
H ×4 at 0.0771 0.1624 0.6325; neighbours 1 C at 1.09 Å
H ×4 at 0.6038 0.6406 0.7285; neighbours 1 C at 1.09 Å
H ×4 at 0.9743 0.7093 0.2070; neighbours 1 O at 0.98 Å
H ×4 at 0.8720 0.3819 0.6182; neighbours 1 O at 1.02 Å
H ×4 at 0.9661 0.3360 0.9775; neighbours 1 O at 1.00 Å
H ×4 at 0.5055 0.6299 0.9284; neighbours 1 O at 1.02 Å
H ×4 at 0.8875 0.5768 0.7722; neighbours 1 C at 1.09 Å
H ×4 at 0.7085 0.0216 0.9086; neighbours 1 C at 1.09 Å
C ×4 at 0.9348 0.5480 0.8356; neighbours 3 H at 1.09 Å, 1 C at 1.53 Å
C ×4 at 0.5098 0.7624 0.1979; neighbours 3 H at 1.08 Å, 1 N at 1.48 Å
C ×4 at 0.1191 0.0115 0.3639; neighbours 1 O at 1.43 Å, 1 C at 1.53 Å, 2 P at 1.83 Å
C ×4 at 0.4045 0.5498 0.5800; neighbours 3 H at 1.08 Å, 1 N at 1.48 Å
N ×4 at 0.4673 0.7230 0.6115; neighbours 2 H at 1.03 Å, 2 C at 1.48 Å
O ×4 at 0.1966 0.5754 0.0193; neighbours 1 P at 1.51 Å
O ×4 at 0.1375 0.1568 0.3198; neighbours 1 H at 0.98 Å, 1 C at 1.43 Å
O ×4 at 0.0674 0.2165 0.4713; neighbours 1 H at 1.00 Å, 1 P at 1.59 Å
O ×4 at 0.6326 0.6643 0.0112; neighbours 1 P at 1.50 Å
O ×4 at 0.7611 0.1796 0.1094; neighbours 1 H at 1.02 Å, 1 P at 1.55 Å
O ×4 at 0.9746 0.5144 0.3775; neighbours 2 H at 0.97 Å
O ×4 at 0.1673 0.8143 0.2533; neighbours 1 P at 1.49 Å
O ×4 at 0.4286 0.6050 0.8704; neighbours 1 H at 1.02 Å, 1 P at 1.55 Å
Volume 280.1 Å³ per formula unit, formation energy -668 kcal/mol

Mg2Si3
Space group C2/m (No. 12), 20 atoms in the conventional cell
Cell: a = 10.093 Å, b = 4.413 Å, c = 8.863 Å, β = 117.03 °
Mg ×4 at 0.1544 0.0000 0.0190; neighbours 8 Si at 2.85–3.07 Å, 5 Mg at 2.98–3.33 Å
Mg ×4 at 0.6250 0.5000 0.3727; neighbours 9 Si at 2.75–3.09 Å, 4 Mg at 3.28–3.34 Å
Si ×4 at 0.4147 0.0000 0.3503; neighbours 4 Si at 2.42–2.46 Å, 4 Mg at 2.92–3.02 Å
Si ×4 at 0.7066 0.5000 0.7141; neighbours 3 Si at 2.39–2.46 Å, 7 Mg at 2.75–3.09 Å
Si ×4 at 0.5283 0.0000 0.1577; neighbours 3 Si at 2.39–2.59 Å, 6 Mg at 2.79–3.07 Å
Volume 87.9 Å³ per formula unit, formation energy 13 kcal/mol